## Crystal structure (computed, machine-learned potential, ±0.03 eV/atom)

### LiV3O2F6
Space group P2_1/c (No. 14), 24 atoms in the conventional cell
Cell: a = 5.466 Å, b = 4.583 Å, c = 10.234 Å, β = 96.66 °
Li ×2; neighbours 6 F at 1.92–2.09 Å
V ×2; neighbours 2 O at 1.95 Å, 4 F at 1.95–2.00 Å
V ×4; neighbours 2 O at 1.90 Å, 4 F at 2.00 Å
O ×4; neighbours 3 V at 1.90–1.95 Å
F ×4; neighbours 2 V at 1.95–2.01 Å, 1 Li at 2.00 Å
F ×4; neighbours 1 Li at 1.92 Å, 2 V at 2.00 Å
F ×4; neighbours 2 V at 2.00 Å, 1 Li at 2.09 Å
Volume 127.3 Å³ per formula unit, formation energy -3.036 eV/atom